Lowest-energy products of mixtures of solids, 0 K (calculated, machine-learned potential)

2 Ga2S3 + 3 Th ⟶ 4 Ga + 3 ThS2
Formation energies (kcal/mol): Ga2S3 -100.01; Th 0.00; Ga 0.00; ThS2 -159.49.
ΔE = 4×(0.00) + 3×(-159.49) − 2×(-100.01) − 3×(0.00) ≈ -278 ± 30 kcal/mol

PbCl4 + 2 Sr ⟶ Pb + 2 SrCl2
Formation energies (kcal/mol): PbCl4 -82.7; Sr 0.0; Pb 0.0; SrCl2 -200.2.
ΔE = 1×(0.0) + 2×(-200.2) − 1×(-82.7) − 2×(0.0) ≈ -318 ± 3 kcal/mol

Er2S3 + Sb2S3: no products of lower energy found

CaI2 + Zr: no products of lower energy found

Tb2O3 + Li2O: no products of lower energy found

3 HgSe + 2 Sm ⟶ 3 Hg + Sm2Se3
Formation energies (kcal/mol): HgSe -12.7; Sm 0.0; Hg 0.0; Sm2Se3 -250.9.
ΔE = 3×(0.0) + 1×(-250.9) − 3×(-12.7) − 2×(0.0) ≈ -213 ± 7 kcal/mol

12 SbCl5 + 15 Pb ⟶ 2 Sb + 15 PbCl2 + 10 SbCl3
Formation energies (kcal/mol): SbCl5 -112.06; Pb 0.00; Sb 0.00; PbCl2 -85.72; SbCl3 -93.44.
ΔE = 2×(0.00) + 15×(-85.72) + 10×(-93.44) − 12×(-112.06) − 15×(0.00) ≈ -875 ± 18 kcal/mol

LuF3 + Pd: no products of lower energy found

Rh2O3 + 6 Rb ⟶ 2 Rh + 3 Rb2O
Formation energies (kcal/mol): Rh2O3 -98.8; Rb 0.0; Rh 0.0; Rb2O -77.4.
ΔE = 2×(0.0) + 3×(-77.4) − 1×(-98.8) − 6×(0.0) ≈ -133 ± 5 kcal/mol

SnCl4 + HfCl4: no products of lower energy found

* * *

Solid-state reactions, energies at 0 K

Ga2S3 + 2 YN -> 2 GaN + Y2S3   -66 ± 7 kcal/mol
4 LaN + 3 ZrO2 -> 2 La2O3 + Zr3N4   -79 ± 13 kcal/mol
3 BaO + 2 NdBr3 -> 3 BaBr2 + Nd2O3   -169 ± 5 kcal/mol
Al2S3 + 2 NdN -> 2 AlN + Nd2S3   -131 ± 7 kcal/mol
2 KF + CaBr2 -> 2 KBr + CaF2   -47 ± 1.2 kcal/mol
2 Al2O3 + 3 ZrBr4 -> 4 AlBr3 + 3 ZrO2   41 ± 10 kcal/mol

* * *

2 Ga2S3 + 3 ZrTe2 → 2 Ga2Te3 + 3 ZrS2   −179 ± 60 kJ/mol
3 CdI2 + Nd2Se3 → 3 CdSe + 2 NdI3   57 ± 40 kJ/mol
Rb2Te + 2 AgBr → 2 RbBr + Ag2Te   −283 ± 20 kJ/mol
3 KF + YI3 → 3 KI + YF3   −385 ± 7 kJ/mol
MgO + SrTe → MgTe + SrO   193 ± 12 kJ/mol
3 BeI2 + 2 YF3 → 3 BeF2 + 2 YI3   −269 ± 12 kJ/mol
3 MgF2 + Ga2Te3 → 3 MgTe + 2 GaF3   687 ± 40 kJ/mol
3 BeS + 2 GdN → Be3N2 + Gd2S3   −308 ± 30 kJ/mol
Rb2O + BaCl2 → 2 RbCl + BaO   −236 ± 10 kJ/mol
3 Na2Te + 2 NdN → 2 Na3N + Nd2Te3   901 ± 40 kJ/mol

* * *

Lowest-energy products of mixtures of solids, 0 K

Ga2S3 + OsS2: no products of lower energy found
Tm2Se3 + CdSe = CdTm2Se4   -2 ± 5 kcal/mol

* * *

Ga2S3 + Sn: no products of lower energy found
Rh2S3 + 4 Al = 2 RhAl + Al2S3   -8.19 ± 0.3 eV
Zn3N2 + 2 Y = 3 Zn + 2 YN   -7.47 ± 0.6 eV
TiF4 + PdF2: no products of lower energy found
3 Hg2Br2 + 2 Pr = 6 Hg + 2 PrBr3   -11.65 ± 0.3 eV
CrO3 + 2 Al = Cr + Al2O3   -11.38 ± 0.12 eV
6 PI3 + 2 CoI2 = 11 I2 + 2 CoP3   -0.94 ± 0.6 eV
Ta3N5 + AlN: no products of lower energy found
BeSe + ZrSe2: no products of lower energy found
Sb2Te3 + Lu2Te3: no products of lower energy found

* * *

GaTPS2O12 (Cc), T = Ti, Zr and Hf (±0.7 kcal/mol per atom)

| compound | a (Å) | b (Å) | c (Å) | β (°) | volume per formula unit (Å³) | energy of formation (kcal/mol) |
| --- | --- | --- | --- | --- | --- | --- |
| GaTiPS2O12 | 14.388 | 8.292 | 21.498 | 90.2 | 213.7 | −838 |
| GaZrPS2O12 | 14.775 | 8.524 | 22.007 | 90.6 | 231.0 | −882 |
| GaHfPS2O12 | 14.721 | 8.498 | 22.041 | 90.7 | 229.7 | −889 |

* * *

Solid-state reactions, energies at 0 K

Ga2S3 + NiS -> NiGa2S4   -3 ± 4 kcal/mol
3 GeO2 + 10 CoO -> Co10Ge3O16   -44 ± 11 kcal/mol

* * *

Bond lengths by coordination number

bond       neighbours  average length, median (Å)  average length, middle 80% (Å)  crystals  example
Ga(III)–S  4           2.28                        2.26–2.29                       60        CaGa2S4
Ga(III)–S  6           2.49                        2.46–2.53                       7         Zn2Ga2S5

* * *

Lowest-energy products of mixtures of solids, 0 K

Ga2S3 + CeS2: no products of lower energy found
15 Pr2Se3 + 4 As2Se3 → 8 As + 3 Pr10Se19   -3.87 ± 1.5 eV
TaBr5 + AuBr3: no products of lower energy found

* * *

Solid-state reactions, energies at 0 K

2 Ga2S3 + Hf3N4 = 4 GaN + 3 HfS2   -11 ± 13 kcal/mol
3 CaBr2 + 2 LaCl3 = 3 CaCl2 + 2 LaBr3   -1 ± 3 kcal/mol
MgBr2 + CaCl2 = MgCl2 + CaBr2   -1 ± 1 kcal/mol
3 CdO + La2S3 = 3 CdS + La2O3   -68 ± 6 kcal/mol
MgTe + SrBr2 = MgBr2 + SrTe   4 ± 3 kcal/mol
Li3N + NdCl3 = 3 LiCl + NdN   -79 ± 6 kcal/mol
3 Na2Se + 2 AlBr3 = 6 NaBr + Al2Se3   -130 ± 12 kcal/mol
3 ZnO + Lu2Te3 = 3 ZnTe + Lu2O3   -108 ± 8 kcal/mol
Na2Te + BeCl2 = 2 NaCl + BeTe   -27 ± 4 kcal/mol
Mg3N2 + 2 NdCl3 = 3 MgCl2 + 2 NdN   -7 ± 10 kcal/mol